Crystal structures (computed, ±0.03 eV per atom)

### Li4Fe3Nb3V2O16
Space group P1 (No. 1), 28 atoms in the conventional cell
Cell: a = 5.990 Å, b = 5.996 Å, c = 9.529 Å, α = 88.19 °, β = 89.19 °, γ = 60.10 °
Li ×1 at 0.3150 0.3360 0.0949
Li ×1 at 0.0099 0.9991 0.0010
Li ×1 at 0.9103 0.8866 0.5394
Li ×1 at 0.6493 0.6644 0.6199
Nb ×1 at 0.1568 0.1895 0.7727
Nb ×1 at 0.3423 0.8762 0.3065
Nb ×1 at 0.8025 0.3396 0.2805
V ×1 at 0.3458 0.3545 0.5202
V ×1 at 0.6786 0.6798 0.0019
Fe ×1 at 0.1935 0.6625 0.7958
Fe ×1 at 0.6669 0.1629 0.7876
Fe ×1 at 0.8523 0.8122 0.2750
O ×1 at 0.1876 0.6802 0.4002
O ×1 at 0.4783 0.4817 0.6572
O ×1 at 0.3212 0.3281 0.8958
O ×1 at 0.0227 0.9944 0.6833
O ×1 at 0.0221 0.0120 0.1882
O ×1 at 0.6853 0.1569 0.4006
O ×1 at 0.0291 0.5003 0.6528
O ×1 at 0.4701 0.0416 0.6435
O ×1 at 0.8544 0.8294 0.9062
O ×1 at 0.1668 0.1917 0.3942
O ×1 at 0.5065 0.9644 0.1581
O ×1 at 0.9527 0.5091 0.1545
O ×1 at 0.6695 0.6462 0.4032
O ×1 at 0.3420 0.8428 0.8986
O ×1 at 0.5130 0.5225 0.1650
O ×1 at 0.8551 0.3356 0.8956
Volume 296.5 Å³ per formula unit, formation energy -65.99 eV per formula unit

### Li4Fe2Nb3V3O16
Space group P1 (No. 1), 28 atoms in the conventional cell
Cell: a = 5.956 Å, b = 5.960 Å, c = 9.785 Å, α = 89.02 °, β = 89.39 °, γ = 60.88 °
Li ×1 at 0.3312 0.3130 0.9059
Li ×1 at 0.9939 0.0158 0.0023
Li ×1 at 0.9891 0.9732 0.4906
Li ×1 at 0.6621 0.6678 0.3761
Nb ×1 at 0.1725 0.1795 0.2213
Nb ×1 at 0.3400 0.7938 0.7283
Nb ×1 at 0.8642 0.3313 0.7011
V ×1 at 0.1741 0.6710 0.2110
V ×1 at 0.6638 0.1806 0.2123
V ×1 at 0.8127 0.8422 0.7172
Fe ×1 at 0.3505 0.3374 0.4804
Fe ×1 at 0.6804 0.6862 0.0140
O ×1 at 0.1470 0.6867 0.6101
O ×1 at 0.4805 0.4862 0.3308
O ×1 at 0.3284 0.3367 0.1003
O ×1 at 0.0042 0.0076 0.3149
O ×1 at 0.9997 0.0043 0.8176
O ×1 at 0.6891 0.1598 0.6075
O ×1 at 0.0293 0.4862 0.3328
O ×1 at 0.4851 0.0308 0.3311
O ×1 at 0.8448 0.8548 0.1080
O ×1 at 0.1666 0.1502 0.5989
O ×1 at 0.5000 0.9617 0.8302
O ×1 at 0.9616 0.5073 0.8289
O ×1 at 0.6520 0.6628 0.6041
O ×1 at 0.3148 0.8565 0.1019
O ×1 at 0.5156 0.4917 0.8267
O ×1 at 0.8471 0.3250 0.1036
Volume 303.3 Å³ per formula unit, formation energy -68.26 eV per formula unit

### LiNdFe4O12
Space group P4/mmm (No. 123), 18 atoms in the conventional cell
Cell: a = 5.211 Å, c = 7.428 Å
Li ×1 at 0.0000 0.0000 0.0000
Nd ×1 at 0.5000 0.5000 0.5000
Fe ×4 at 0.5000 0.0000 0.7570
O ×8 at 0.7443 0.7443 0.2587
O ×2 at 0.5000 0.0000 0.5000
O ×2 at 0.5000 0.0000 0.0000
Volume 201.7 Å³ per formula unit, formation energy -23.36 eV per formula unit

### Li2NiFeO4
Space group P-1 (No. 2), 8 atoms in the conventional cell
Cell: a = 2.925 Å, b = 4.987 Å, c = 4.996 Å, α = 108.60 °, β = 91.39 °, γ = 90.98 °
Li ×1 at 0.5000 0.0000 0.5000
Li ×1 at 0.0000 0.5000 0.5000
Fe ×1 at 0.5000 0.5000 0.0000
Ni ×1 at 0.0000 0.0000 0.0000
O ×2 at 0.4890 0.7363 0.7793
O ×2 at 0.9564 0.7358 0.2367
Volume 69.0 Å³ per formula unit, formation energy -13.78 eV per formula unit

---

Crystal structures (±3 kJ/mol per atom)

Li3Ni3FeO8
Space group C2/m (No. 12), 30 atoms in the conventional cell
Cell: a = 10.026 Å, b = 5.638 Å, c = 5.750 Å, β = 124.28 °
Li ×4 at 0.2500 0.7500 0.0000
Li ×2 at 0.0000 0.0000 0.0000
Fe ×2 at 0.5000 0.0000 0.5000
Ni ×4 at 0.2500 0.7500 0.5000
Ni ×2 at 0.0000 0.0000 0.5000
O ×8 at 0.0018 0.2357 0.7295
O ×4 at 0.2458 0.5000 0.7130
O ×4 at 0.2251 0.0000 0.7029
Volume 134.3 Å³ per formula unit, formation energy -2191 kJ/mol

---

Li2NiFe3O8
Space group P6_3mc (No. 186), 28 atoms in the conventional cell
Cell: a = 5.619 Å, c = 9.402 Å
Li ×2 at 0.3333 0.6667 0.8925
Li ×2 at 0.0000 0.0000 0.9977
Fe ×6 at 0.1696 0.8304 0.2141
Ni ×2 at 0.3333 0.6667 0.4896
O ×6 at 0.1597 0.8403 0.6074
O ×6 at 0.0343 0.5172 0.3309
O ×2 at 0.3333 0.6667 0.1051
O ×2 at 0.0000 0.0000 0.3120
Volume 128.5 Å³ per formula unit, formation energy -2070 kJ/mol

---

Li3Ni2Fe5O12
Space group C2 (No. 5), 44 atoms in the conventional cell
Cell: a = 5.078 Å, b = 8.678 Å, c = 9.547 Å, β = 99.34 °
Li ×4 at 0.7620 0.9101 0.7540
Li ×2 at 0.5000 0.5815 0.0000
Fe ×2 at 0.5000 0.4214 0.5000
Fe ×2 at 0.5000 0.0783 0.5000
Fe ×2 at 0.5000 0.9295 0.0000
Fe ×4 at 0.7437 0.7487 0.2440
Ni ×2 at 0.5000 0.2481 0.0000
Ni ×2 at 0.5000 0.7438 0.5000
O ×4 at 0.6037 0.2523 0.3793
O ×4 at 0.8528 0.0823 0.6206
O ×4 at 0.6281 0.0917 0.8912
O ×4 at 0.8797 0.8965 0.1156
O ×4 at 0.6355 0.9079 0.3833
O ×4 at 0.6016 0.7742 0.8800
Volume 207.6 Å³ per formula unit, formation energy -3469 kJ/mol